Crystal structure (computed, ±3 kJ/mol per atom)

Na3GaZrSi2SO12
Space group Cc (No. 9), 80 atoms in the conventional cell
Cell: a = 15.452 Å, b = 8.895 Å, c = 8.867 Å, β = 124.48 °
Na ×4 at 0.8078 0.0598 0.7286
Na ×4 at 0.1716 0.0746 0.7349
Na ×4 at 0.2319 0.2576 0.4837
Zr ×4 at 0.8991 0.7565 0.9391
Ga ×4 at 0.1044 0.2571 0.0588
Si ×4 at 0.1479 0.4062 0.7647
Si ×4 at 0.0085 0.9564 0.7539
S ×4 at 0.8542 0.3975 0.7497
O ×4 at 0.1649 0.3630 0.9564
O ×4 at 0.0818 0.0672 0.9268
O ×4 at 0.9603 0.3542 0.8946
O ×4 at 0.8328 0.6325 0.0685
O ×4 at 0.9237 0.9438 0.0749
O ×4 at 0.0366 0.6647 0.1008
O ×4 at 0.7795 0.6834 0.2722
O ×4 at 0.0852 0.1406 0.2225
O ×4 at 0.1576 0.4158 0.2438
O ×4 at 0.2382 0.3183 0.7522
O ×4 at 0.9282 0.8517 0.7709
O ×4 at 0.8358 0.5603 0.7530
Volume 251.2 Å³ per formula unit, formation energy -5019 kJ/mol

Crystal structures (±5 kJ/mol per atom)

### KHI2O6
Space group Pc (No. 7), 40 atoms in the conventional cell
Cell: a = 10.494 Å, b = 7.378 Å, c = 8.570 Å, β = 112.39 °
K ×2 at 0.2032 0.9988 0.8435; neighbours 9 O at 2.69–3.15 Å
K ×2 at 0.8000 0.4926 0.6583; neighbours 9 O at 2.69–3.10 Å
H ×2 at 0.0045 0.7843 0.5033; neighbours 1 O at 1.03 Å
H ×2 at 0.5149 0.7580 0.4835; neighbours 1 O at 1.01 Å
I ×2 at 0.1202 0.4489 0.5694; neighbours 3 O at 1.80 Å
I ×2 at 0.4895 0.6856 0.7925; neighbours 3 O at 1.80–1.83 Å
I ×2 at 0.5079 0.1778 0.6998; neighbours 3 O at 1.79–1.90 Å
I ×2 at 0.8706 0.9393 0.9275; neighbours 3 O at 1.78–1.89 Å
O ×2 at 0.0521 0.2861 0.6747; neighbours 1 I at 1.81 Å, 2 K at 2.71–3.01 Å
O ×2 at 0.0325 0.9188 0.5162; neighbours 1 H at 1.03 Å, 1 I at 1.89 Å, 2 K at 2.76–2.79 Å
O ×2 at 0.2233 0.5931 0.7405; neighbours 1 I at 1.80 Å, 1 K at 3.15 Å
O ×2 at 0.3276 0.2018 0.6546; neighbours 1 I at 1.79 Å, 2 K at 2.86–2.89 Å
O ×2 at 0.4613 0.8881 0.8987; neighbours 1 I at 1.83 Å, 1 K at 2.69 Å
O ×2 at 0.4197 0.7839 0.5841; neighbours 1 I at 1.80 Å, 1 K at 2.90 Å
O ×2 at 0.5791 0.2699 0.9237; neighbours 1 H at 1.01 Å, 1 I at 1.90 Å, 1 K at 2.99 Å
O ×2 at 0.5446 0.3911 0.6232; neighbours 1 I at 1.80 Å, 1 K at 2.69 Å
O ×2 at 0.6729 0.7130 0.8444; neighbours 1 I at 1.81 Å, 2 K at 2.93 Å
O ×2 at 0.7726 0.1005 0.7718; neighbours 1 I at 1.79 Å, 1 K at 3.10 Å
O ×2 at 0.9663 0.4125 0.9831; neighbours 1 I at 1.81 Å, 2 K at 2.73–2.79 Å
O ×2 at 0.9370 0.7984 0.8071; neighbours 1 I at 1.78 Å, 2 K at 2.72–3.07 Å
Volume 153.4 Å³ per formula unit, formation energy -766 kJ/mol

### GdPdCu4
Space group F-43m (No. 216), 24 atoms in the conventional cell
Cell: a = 7.048 Å
Gd ×4 at 0.7500 0.7500 0.7500; neighbours 12 Cu at 2.92 Å, 4 Pd at 3.05 Å
Cu ×16 at 0.1261 0.1261 0.1261; neighbours 6 Cu at 2.47–2.51 Å, 3 Pd at 2.92 Å, 3 Gd at 2.92 Å
Pd ×4 at 0.5000 0.5000 0.5000; neighbours 12 Cu at 2.92 Å, 4 Gd at 3.05 Å
Volume 87.5 Å³ per formula unit, formation energy -197 kJ/mol
Same arrangement of atoms: ZrNbFe4, HoCo4In, HoNi4Au, ErCu4Au